Crystal structures (calculated, machine-learned potential, ±0.03 eV per atom)

### RbSbCl6
Space group C2/c (No. 15), 32 atoms in the conventional cell
Cell: a = 11.895 Å, b = 6.199 Å, c = 11.952 Å, β = 101.37 °
Rb ×4 at 0.5000 0.4006 0.7500; neighbours 12 Cl at 3.48–3.61 Å
Sb ×4 at 0.2500 0.7500 0.5000; neighbours 6 Cl at 2.36 Å
Cl ×8 at 0.4230 0.8918 0.6086; neighbours 1 Sb at 2.37 Å, 2 Rb at 3.51–3.61 Å
Cl ×8 at 0.2112 0.5854 0.6671; neighbours 1 Sb at 2.37 Å, 2 Rb at 3.48–3.57 Å
Cl ×8 at 0.1484 0.9385 0.0363; neighbours 1 Sb at 2.36 Å, 2 Rb at 3.52 Å
Volume 216.0 Å³ per formula unit, formation energy -10.26 eV per formula unit

### Rb2SbCl6
Space group Fm-3m (No. 225), 36 atoms in the conventional cell
Cell: a = 9.995 Å
Rb ×8 at 0.7500 0.2500 0.2500; neighbours 12 Cl at 3.53 Å
Sb ×4 at 0.5000 0.5000 0.5000; neighbours 6 Cl at 2.49 Å
Cl ×24 at 0.7494 0.0000 0.0000; neighbours 1 Sb at 2.49 Å, 4 Rb at 3.53 Å
Volume 249.6 Å³ per formula unit, formation energy -13.84 eV per formula unit

### Rb3SbCl6
Space group Fm-3m (No. 225), 40 atoms in the conventional cell
Cell: a = 11.251 Å
Rb ×8 at 0.2500 0.2500 0.2500; neighbours 12 Cl at 3.98 Å
Rb ×4 at 0.5000 0.0000 0.5000; neighbours 6 Cl at 3.01 Å
Sb ×4 at 0.0000 0.0000 0.5000; neighbours 6 Cl at 2.62 Å
Cl ×24 at 0.2324 0.0000 0.5000; neighbours 1 Sb at 2.62 Å, 5 Rb at 3.01–3.98 Å
Volume 356.1 Å³ per formula unit, formation energy -16.93 eV per formula unit

### Rb3ScCl6
Space group Fm-3m (No. 225), 40 atoms in the conventional cell
Cell: a = 10.950 Å
Rb ×8 at 0.2500 0.7500 0.7500; neighbours 12 Cl at 3.88 Å
Rb ×4 at 0.0000 0.0000 0.0000; neighbours 6 Cl at 3.01 Å
Sc ×4 at 0.5000 0.0000 0.0000; neighbours 6 Cl at 2.46 Å
Cl ×24 at 0.2251 0.5000 0.0000; neighbours 1 Sc at 2.46 Å, 5 Rb at 3.01–3.88 Å
Volume 328.2 Å³ per formula unit, formation energy -23.50 eV per formula unit